Crystal structures (calculated, machine-learned potential, ±0.05 eV per atom)

Zn
Space group P1 (No. 1), 100 atoms in the conventional cell
Cell: a = 11.061 Å, b = 11.098 Å, c = 12.541 Å, α = 85.07 °, β = 86.37 °, γ = 88.86 °
Zn: neighbours 8 to 12 Zn at 2.48–3.05 Å
Volume 15.3 Å³ per formula unit, formation energy 0.05 eV per formula unit

Zn
Space group I4/mmm (No. 139), 2 atoms in the conventional cell
Cell: a = 3.404 Å, c = 2.617 Å
Zn ×2 at 0.0000 0.0000 0.0000
Volume 15.2 Å³ per formula unit, formation energy 0.02 eV per formula unit

Zn
Space group P1 (No. 1), 100 atoms in the conventional cell
Cell: a = 11.146 Å, b = 11.506 Å, c = 12.117 Å, α = 92.02 °, β = 94.40 °, γ = 96.07 °
Zn: neighbours 7 to 12 Zn at 2.48–3.05 Å
Volume 15.4 Å³ per formula unit, formation energy 0.06 eV per formula unit

Zn
Space group P1 (No. 1), 100 atoms in the conventional cell
Cell: a = 11.038 Å, b = 11.574 Å, c = 11.960 Å, α = 84.76 °, β = 89.00 °, γ = 87.09 °
Zn: neighbours 8 to 12 Zn at 2.49–3.04 Å
Volume 15.2 Å³ per formula unit, formation energy 0.05 eV per formula unit

ZrZn16
Space group Cmcm (No. 63), 68 atoms in the conventional cell
Cell: a = 7.761 Å, b = 11.391 Å, c = 11.768 Å
Zr ×4 at 0.0000 0.4535 0.2500
Zn ×16 at 0.1689 0.3121 0.4300
Zn ×16 at 0.2045 0.0541 0.3667
Zn ×8 at 0.8369 0.8564 0.2500
Zn ×8 at 0.0000 0.3209 0.8610
Zn ×8 at 0.0000 0.8816 0.4689
Zn ×4 at 0.0000 0.2071 0.2500
Zn ×4 at 0.5000 0.0000 0.5000
Volume 260.1 Å³ per formula unit, formation energy -1.41 eV per formula unit

ZrZn
Space group Fm-3m (No. 225), 8 atoms in the conventional cell
Cell: a = 5.462 Å
Zr ×4 at 0.5000 0.5000 0.0000
Zn ×4 at 0.5000 0.0000 0.0000
Volume 40.7 Å³ per formula unit, formation energy 0.39 eV per formula unit
Same arrangement of atoms: TbTe, RhC, GdBi, CsB